# Crystal structures (calculated, machine-learned potential, ±1.2 kcal/mol per atom)

Co2Si3
Space group P-4c2 (No. 116), 20 atoms in the conventional cell
Cell: a = 5.361 Å, c = 8.387 Å
Co ×4 at 0.5000 0.0000 0.6297
Co ×2 at 0.5000 0.5000 0.7500
Co ×2 at 0.0000 0.0000 0.0000
Si ×8 at 0.3477 0.2048 0.9092
Si ×4 at 0.1720 0.1720 0.2500
Volume 60.3 Å³ per formula unit, formation energy −30 kcal/mol

---

SmCoSi3
Space group I4mm (No. 107), 10 atoms in the conventional cell
Cell: a = 4.064 Å, c = 9.558 Å
Sm ×2 at 0.0000 0.0000 0.9961
Co ×2 at 0.5000 0.5000 0.8399
Si ×4 at 0.0000 0.5000 0.7383
Si ×2 at 0.0000 0.0000 0.5724
Volume 78.9 Å³ per formula unit, formation energy −77 kcal/mol

---

SmCoSi4
Space group P6/mmm (No. 191), 6 atoms in the conventional cell
Cell: a = 4.190 Å, c = 6.133 Å
Sm ×1 at 0.0000 0.0000 0.5000
Co ×1 at 0.0000 0.0000 0.0000
Si ×4 at 0.6667 0.3333 0.8069
Volume 93.3 Å³ per formula unit, formation energy −33 kcal/mol

---

Sm6Co2Si3
Space group Pm (No. 6), 22 atoms in the conventional cell
Cell: a = 11.557 Å, b = 4.348 Å, c = 11.579 Å, β = 119.55 °
Sm ×1 at 0.2394 0.0000 0.2193
Sm ×1 at 0.7711 0.0000 0.0089
Sm ×1 at 0.9878 0.0000 0.7628
Sm ×1 at 0.7533 0.5000 0.7722
Sm ×1 at 0.2283 0.5000 0.9795
Sm ×1 at 0.0148 0.5000 0.2370
Sm ×1 at 0.8634 0.0000 0.3786
Sm ×1 at 0.6201 0.0000 0.4886
Sm ×1 at 0.5147 0.0000 0.1352
Sm ×1 at 0.1367 0.5000 0.6221
Sm ×1 at 0.3835 0.5000 0.5201
Sm ×1 at 0.4807 0.5000 0.8628
Co ×2 at 0.9992 0.7500 0.9985
Co ×1 at 0.5620 0.0000 0.7229
Co ×1 at 0.2851 0.0000 0.8482
Si ×1 at 0.3349 0.0000 0.6712
Si ×1 at 0.6664 0.5000 0.3342
Si ×1 at 0.1571 0.0000 0.4372
Si ×1 at 0.4390 0.5000 0.2839
Si ×1 at 0.7198 0.5000 0.1582
Si ×1 at 0.8439 0.5000 0.5603
Volume 253.1 Å³ per formula unit, formation energy −126 kcal/mol


### SmCo9Si2
Space group I4_1/amd (No. 141), 48 atoms in the conventional cell, origin choice 2
Cell: a = 9.677 Å, c = 6.283 Å
Sm ×4 at 0.5000 0.7500 0.3750; neighbours 18 Co at 3.03–3.14 Å, 4 Si at 3.38 Å
Co ×4 at 0.5000 0.7500 0.8750; neighbours 4 Si at 2.54 Å, 8 Co at 2.61 Å, 2 Sm at 3.14 Å
Co ×32 at 0.3763 0.9557 0.6857; neighbours 2 Si at 2.35–2.37 Å, 8 Co at 2.39–2.63 Å, 2 Sm at 3.03–3.11 Å
Si ×8 at 0.7500 0.7500 0.7500; neighbours 10 Co at 2.35–2.54 Å, 2 Sm at 3.38 Å
Volume 147.1 Å³ per formula unit, formation energy -76 kcal/mol
Same arrangement of atoms: CeNi9Si2, NdCo9Si2

### SmCo9Si4
Space group I4/mcm (No. 140), 56 atoms in the conventional cell
Cell: a = 7.700 Å, c = 11.465 Å
Sm ×4 at 0.0000 0.0000 0.2500; neighbours 16 Co at 3.12–3.29 Å, 8 Si at 3.22 Å
Co ×16 at 0.3699 0.8699 0.1804; neighbours 4 Si at 2.29–2.41 Å, 7 Co at 2.50–3.06 Å, 2 Sm at 3.12 Å
Co ×4 at 0.5000 0.0000 0.0000; neighbours 4 Si at 2.31 Å, 8 Co at 2.38–2.51 Å
Co ×16 at 0.6985 0.4298 0.5000; neighbours 7 Co at 2.29–3.24 Å, 4 Si at 2.47–2.53 Å, 2 Sm at 3.29 Å
Si ×16 at 0.8317 0.6683 0.3775; neighbours 9 Co at 2.29–2.53 Å, 2 Sm at 3.22 Å
Volume 169.9 Å³ per formula unit, formation energy -143 kcal/mol
Same arrangement of atoms: NdCo9Si4, YCo9Si4, LaFe9Si4, PrCo9Si4

### TaCoSi
Space group Pnma (No. 62), 12 atoms in the conventional cell
Cell: a = 6.190 Å, b = 3.635 Å, c = 7.016 Å
Ta ×4 at 0.5211 0.2500 0.8214; neighbours 6 Si at 2.61–3.45 Å, 6 Co at 2.76–2.90 Å, 6 Ta at 3.11–3.63 Å
Co ×4 at 0.6414 0.2500 0.4366; neighbours 4 Si at 2.28–2.37 Å, 2 Co at 2.68 Å, 6 Ta at 2.76–2.90 Å
Si ×4 at 0.2739 0.2500 0.3810; neighbours 4 Co at 2.28–2.37 Å, 6 Ta at 2.61–3.45 Å
Volume 39.5 Å³ per formula unit, formation energy -51 kcal/mol

### TaCo4Si
Space group P-3m1 (No. 164), 12 atoms in the conventional cell
Cell: a = 4.762 Å, c = 7.341 Å
Ta ×2 at 0.3333 0.6667 0.9158; neighbours 1 Si at 2.68 Å, 12 Co at 2.70–2.83 Å, 3 Ta at 3.01 Å
Co ×1 at 0.0000 0.0000 0.0000; neighbours 6 Co at 2.35 Å, 6 Ta at 2.82 Å
Co ×1 at 0.0000 0.0000 0.5000; neighbours 6 Co at 2.28 Å, 6 Si at 2.77 Å
Co ×6 at 0.8286 0.1714 0.7437; neighbours 6 Co at 2.28–2.45 Å, 3 Si at 2.54–2.77 Å, 3 Ta at 2.70–2.83 Å
Si ×2 at 0.6667 0.3333 0.4487; neighbours 12 Co at 2.54–2.77 Å, 1 Ta at 2.68 Å
Volume 72.1 Å³ per formula unit, formation energy -11 kcal/mol
Same arrangement of atoms: NbCr4Si, NbFe4Si, TaCr4Si, TaFe4Si

### Ta13Co40Si31
Space group P6/mmm (No. 191), 168 atoms in the conventional cell
Cell: a = 17.079 Å, c = 7.831 Å
Ta ×12 at 0.7271 0.0000 0.6994; neighbours 9 Co at 2.62–2.93 Å, 7 Si at 2.69–3.05 Å, 1 Ta at 3.12 Å
Ta ×6 at 0.5767 0.1534 0.5000; neighbours 7 Si at 2.64–2.93 Å, 10 Co at 2.67–2.90 Å
Ta ×6 at 0.2434 0.4868 0.0000; neighbours 11 Co at 2.66–3.27 Å, 6 Si at 2.66–2.74 Å
Ta ×2 at 0.0000 0.0000 0.7996; neighbours 6 Co at 2.67 Å, 1 Ta at 3.14 Å, 12 Si at 3.17–3.40 Å
Co ×24 at 0.3417 0.4447 0.7718; neighbours 5 Si at 2.31–2.43 Å, 5 Co at 2.52–3.04 Å, 3 Ta at 2.62–2.90 Å
Co ×12 at 0.2350 0.3203 0.0000; neighbours 4 Si at 2.25–2.36 Å, 6 Co at 2.52–3.10 Å, 3 Ta at 2.67–2.77 Å
Co ×12 at 0.0894 0.1789 0.7584; neighbours 5 Si at 2.35–2.62 Å, 5 Co at 2.55–3.10 Å, 3 Ta at 2.67–2.75 Å
Co ×12 at 0.2629 0.5257 0.6591; neighbours 6 Si at 2.35–2.64 Å, 4 Co at 2.49–3.39 Å, 3 Ta at 2.73 Å
Co ×6 at 0.1416 0.2833 0.5000; neighbours 6 Si at 2.30–2.40 Å, 2 Co at 2.55 Å, 4 Ta at 2.81 Å
Co ×6 at 0.5432 0.0863 0.0000; neighbours 6 Si at 2.28–2.42 Å, 5 Co at 2.55 Å, 2 Ta at 3.27 Å
Co ×6 at 0.5821 0.0000 0.5000; neighbours 4 Si at 2.27–2.33 Å, 5 Co at 2.65–2.80 Å, 4 Ta at 2.67–2.93 Å
Co ×2 at 0.3333 0.6667 0.0000; neighbours 6 Si at 2.32 Å, 3 Ta at 2.66 Å, 6 Co at 3.39 Å
Si ×12 at 0.2820 0.4115 0.5000; neighbours 6 Co at 2.27–2.47 Å, 3 Si at 2.59–2.60 Å, 3 Ta at 2.64–2.77 Å
Si ×12 at 0.1781 0.3563 0.7655; neighbours 7 Co at 2.30–2.64 Å, 2 Si at 2.59 Å, 3 Ta at 2.66–2.69 Å
Si ×12 at 0.6039 0.2078 0.8218; neighbours 6 Co at 2.28–2.43 Å, 3 Ta at 2.65–2.74 Å
Si ×6 at 0.8561 0.0000 0.5000; neighbours 6 Co at 2.40–2.42 Å, 2 Si at 2.46 Å, 4 Ta at 2.70–3.40 Å
Si ×6 at 0.8390 0.0000 0.0000; neighbours 6 Co at 2.35 Å, 4 Ta at 3.03–3.17 Å
Si ×6 at 0.6134 0.0000 0.0000; neighbours 8 Co at 2.25–2.35 Å, 2 Ta at 3.05 Å
Si ×6 at 0.5000 0.0000 0.7372; neighbours 8 Co at 2.33–2.42 Å, 2 Ta at 2.93 Å
Si ×2 at 0.3333 0.6667 0.5000; neighbours 6 Co at 2.43 Å, 3 Ta at 2.66 Å
Volume 989.1 Å³ per formula unit, formation energy -1075 kcal/mol

### TbCoSi
Space group Pnma (No. 62), 12 atoms in the conventional cell
Cell: a = 6.908 Å, b = 4.163 Å, c = 6.976 Å
Tb ×4 at 0.0137 0.7500 0.1882; neighbours 6 Co at 2.85–3.40 Å, 6 Si at 2.92–3.17 Å, 8 Tb at 3.36–4.83 Å
Co ×4 at 0.6445 0.2500 0.0655; neighbours 4 Si at 2.37–2.55 Å, 6 Tb at 2.85–3.40 Å, 2 Co at 3.03 Å
Si ×4 at 0.6962 0.7500 0.8951; neighbours 4 Co at 2.37–2.55 Å, 6 Tb at 2.92–3.17 Å
Volume 50.2 Å³ per formula unit, formation energy -50 kcal/mol

### Tb2Co3Si5
Space group C2/c (No. 15), 40 atoms in the conventional cell
Cell: a = 10.747 Å, b = 11.399 Å, c = 5.477 Å, β = 118.64 °
Tb ×8 at 0.2668 0.1355 0.2640; neighbours 10 Si at 2.85–3.15 Å, 7 Co at 2.93–3.37 Å, 4 Tb at 3.78–4.13 Å
Co ×8 at 0.5988 0.1387 0.6273; neighbours 5 Si at 2.25–2.36 Å, 5 Tb at 2.93–3.37 Å, 1 Co at 3.01 Å
Co ×4 at 0.5000 0.4967 0.7500; neighbours 6 Si at 2.34–2.65 Å, 2 Co at 2.74 Å, 4 Tb at 3.21–3.30 Å
Si ×4 at 0.5000 0.2712 0.2500; neighbours 3 Co at 2.36–2.65 Å, 2 Si at 2.50 Å, 4 Tb at 2.98–3.09 Å
Si ×4 at 0.5000 0.0112 0.2500; neighbours 4 Co at 2.28–2.33 Å, 4 Tb at 2.91–3.13 Å
Si ×4 at 0.5000 0.7140 0.2500; neighbours 3 Co at 2.25–2.40 Å, 2 Si at 2.48 Å, 4 Tb at 2.97–3.15 Å
Si ×8 at 0.8365 0.9001 0.3340; neighbours 3 Co at 2.29–2.38 Å, 2 Si at 2.48–2.50 Å, 4 Tb at 2.85–3.09 Å
Volume 147.2 Å³ per formula unit, formation energy -174 kcal/mol

### TbCoSi3
Space group I4mm (No. 107), 10 atoms in the conventional cell
Cell: a = 4.032 Å, c = 9.526 Å
Tb ×2 at 0.0000 0.0000 0.9963; neighbours 12 Si at 2.94–3.18 Å, 5 Co at 3.21–3.28 Å, 4 Tb at 4.03 Å
Co ×2 at 0.5000 0.5000 0.8404; neighbours 5 Si at 2.20–2.24 Å, 5 Tb at 3.21–3.28 Å
Si ×2 at 0.0000 0.0000 0.5718; neighbours 1 Co at 2.20 Å, 4 Si at 2.57 Å, 4 Tb at 2.94 Å
Si ×4 at 0.5000 0.0000 0.7383; neighbours 2 Co at 2.24 Å, 2 Si at 2.57 Å, 4 Tb at 3.06–3.18 Å
Volume 77.5 Å³ per formula unit, formation energy -76 kcal/mol
Same arrangement of atoms: LaOsGe3, LaRuGe3, ThOsSi3, NdOsSi3